# Crystal structures (computed, ±1.5 kcal/mol per atom)

Cr5Ta3N4
Space group P4mm (No. 99), 12 atoms in the conventional cell
Cell: a = 2.991 Å, c = 14.570 Å
Ta ×1 at 0.0000 0.0000 0.6754; neighbours 5 N at 2.14–2.28 Å, 4 Cr at 2.74 Å
Ta ×1 at 0.5000 0.5000 0.4956; neighbours 5 N at 2.14–2.28 Å, 4 Cr at 2.75 Å
Ta ×1 at 0.5000 0.5000 0.0066; neighbours 5 N at 2.13–2.19 Å, 4 Cr at 2.78 Å
Cr ×1 at 0.0000 0.0000 0.3755; neighbours 1 N at 2.09 Å, 4 Cr at 2.47 Å, 4 Ta at 2.75 Å
Cr ×1 at 0.0000 0.0000 0.8827; neighbours 1 N at 2.05 Å, 4 Cr at 2.47 Å, 4 Ta at 2.78 Å
Cr ×1 at 0.5000 0.5000 0.2882; neighbours 1 N at 1.92 Å, 4 Cr at 2.47 Å
Cr ×1 at 0.5000 0.5000 0.7950; neighbours 1 N at 2.08 Å, 4 Cr at 2.47 Å, 4 Ta at 2.74 Å
Cr ×1 at 0.0000 0.0000 0.1698; neighbours 5 N at 2.12 Å
N ×1 at 0.0000 0.0000 0.0236; neighbours 2 Cr at 2.05–2.13 Å, 4 Ta at 2.13 Å
N ×1 at 0.0000 0.0000 0.5187; neighbours 1 Cr at 2.09 Å, 5 Ta at 2.14–2.28 Å
N ×1 at 0.5000 0.5000 0.1567; neighbours 5 Cr at 1.92–2.12 Å, 1 Ta at 2.19 Å
N ×1 at 0.5000 0.5000 0.6521; neighbours 1 Cr at 2.08 Å, 5 Ta at 2.14–2.28 Å
Volume 130.4 Å³ per formula unit, formation energy -199 kcal/mol

---

Cr4Te3N2
Space group Pnma (No. 62), 36 atoms in the conventional cell
Cell: a = 6.409 Å, b = 10.638 Å, c = 9.653 Å
Cr ×4 at 0.6149 0.2500 0.8957; neighbours 2 N at 2.01 Å, 5 Te at 2.83–3.13 Å
Cr ×4 at 0.7964 0.2500 0.4184; neighbours 2 N at 1.85 Å, 2 Te at 2.64–2.74 Å
Cr ×8 at 0.6946 0.4773 0.0704; neighbours 2 N at 1.96 Å, 4 Te at 2.77–2.82 Å
Te ×4 at 0.8823 0.2500 0.1505; neighbours 5 Cr at 2.64–3.00 Å
Te ×8 at 0.5771 0.5695 0.3271; neighbours 5 Cr at 2.77–3.13 Å
N ×8 at 0.5456 0.6222 0.9940; neighbours 4 Cr at 1.85–2.01 Å
Volume 164.5 Å³ per formula unit, formation energy -42 kcal/mol

---

CrTh2N3
Space group Immm (No. 71), 12 atoms in the conventional cell
Cell: a = 3.490 Å, b = 3.872 Å, c = 12.787 Å
Th ×4 at 0.0000 0.5000 0.3557; neighbours 7 N at 2.43–2.62 Å
Cr ×2 at 0.5000 0.0000 0.5000; neighbours 4 N at 1.94–2.12 Å
N ×4 at 0.5000 0.0000 0.3340; neighbours 1 Cr at 2.12 Å, 5 Th at 2.43–2.62 Å
N ×2 at 0.5000 0.5000 0.5000; neighbours 2 Cr at 1.94 Å, 4 Th at 2.54 Å
Volume 86.4 Å³ per formula unit, formation energy -201 kcal/mol

---

CrTiN2
Space group R-3m (No. 166), 12 atoms in the conventional cell
Cell: a = 2.981 Å, c = 14.168 Å
Ti ×3 at 0.6667 0.3333 0.8333; neighbours 6 N at 2.10 Å
Cr ×3 at 0.3333 0.6667 0.6667; neighbours 6 N at 2.08 Å
N ×6 at 0.3333 0.6667 0.9181; neighbours 3 Cr at 2.08 Å, 3 Ti at 2.10 Å
Volume 36.3 Å³ per formula unit, formation energy -109 kcal/mol